Crystal structure (computed, from a machine-learned potential, ±0.03 eV/atom)

### Pb2Sn2O7
Space group Cc (No. 9), 44 atoms in the conventional cell
Cell: a = 10.333 Å, b = 10.882 Å, c = 7.293 Å, β = 133.79 °
Sn ×4 at 0.8778 0.7533 0.7524; neighbours 6 O at 2.02–2.11 Å
Sn ×4 at 0.6228 0.4994 0.7476; neighbours 6 O at 1.96–2.14 Å
Pb ×4 at 0.3451 0.7784 0.6960; neighbours 7 O at 2.11–2.98 Å
Pb ×4 at 0.1353 0.5246 0.7768; neighbours 8 O at 2.34–2.99 Å
O ×4 at 0.1253 0.6782 0.9907; neighbours 2 Sn at 2.02 Å, 2 Pb at 2.34–2.99 Å
O ×4 at 0.6562 0.5633 0.0301; neighbours 2 Sn at 1.96 Å, 1 Pb at 2.23 Å
O ×4 at 0.4208 0.3813 0.5932; neighbours 2 Sn at 2.01–2.05 Å, 2 Pb at 2.38–2.98 Å
O ×4 at 0.3211 0.8691 0.4056; neighbours 2 Sn at 2.07 Å, 2 Pb at 2.19–2.93 Å
O ×4 at 0.3264 0.8627 0.9763; neighbours 2 Sn at 2.11–2.14 Å, 2 Pb at 2.37–2.61 Å
O ×4 at 0.9274 0.8631 0.0312; neighbours 2 Sn at 2.09 Å, 2 Pb at 2.44–2.81 Å
O ×4 at 0.6168 0.8344 0.0013; neighbours 4 Pb at 2.11–2.73 Å
Volume 148.0 Å³ per formula unit, formation energy −1.493 eV/atom

* * *

Crystal structures (±0.7 kcal/mol per atom)

GaTaO4
Space group Pnc2 (No. 30), 12 atoms in the conventional cell
Cell: a = 4.923 Å, b = 4.619 Å, c = 5.555 Å
Ta ×2; neighbours 6 O at 1.89–2.13 Å
Ga ×2; neighbours 6 O at 1.95–2.08 Å
O ×4; neighbours 2 Ta at 1.89–2.13 Å, 1 Ga at 1.95 Å
O ×4; neighbours 2 Ga at 1.95–2.08 Å, 1 Ta at 1.95 Å
Volume 63.2 Å³ per formula unit, formation energy −377 kcal/mol

Li2Mn3B3O9
Space group P1 (No. 1), 68 atoms in the conventional cell
Cell: a = 8.098 Å, b = 8.583 Å, c = 12.317 Å, α = 70.45 °, β = 89.48 °, γ = 62.01 °
Li: neighbours 4 to 5 O at 1.82–2.39 Å
Mn: neighbours 5 to 6 O at 1.87–2.57 Å
B: neighbours 3 O at 1.34–1.42 Å
O: neighbours 1 B at 1.34–1.42 Å, 0 to 2 Li at 1.82–2.39 Å, 1 to 2 Mn at 1.87–2.57 Å
Volume 175.3 Å³ per formula unit, formation energy −937 kcal/mol